RTaRu2 in Fm-3m (No. 225): R = Ti, Zr and Hf (calculated, from a machine-learned potential, ±0.05 eV/atom)

TiTaRu2: a 6.210 Å; volume per formula unit 59.9 Å³; R–Ru distance 2.69 Å; energy of formation -0.564 eV/atom. ZrTaRu2: a 6.381 Å; volume per formula unit 64.9 Å³; R–Ru distance 2.76 Å; energy of formation -0.507 eV/atom. HfTaRu2: a 6.357 Å; volume per formula unit 64.2 Å³; R–Ru distance 2.75 Å; energy of formation -0.579 eV/atom.

ATaTc2 in Fm-3m (No. 225): A = Ti, Zr and Hf

| compound | a (Å) | volume per formula unit (Å³) | A–Tc distance (Å) | energy of formation (eV/atom) |
| --- | --- | --- | --- | --- |
| TiTaTc2 | 6.255 | 61.2 | 2.71 | −0.532 |
| ZrTaTc2 | 6.418 | 66.1 | 2.78 | −0.479 |
| HfTaTc2 | 6.396 | 65.4 | 2.77 | −0.537 |